## Crystal structures (calculated, machine-learned potential, ±0.03 eV per atom)

Rb2NaCeI6
Space group Fm-3m (No. 225), 40 atoms in the conventional cell
Cell: a = 12.227 Å
Rb ×8 at 0.2500 0.2500 0.7500
Na ×4 at 0.0000 0.0000 0.5000
Ce ×4 at 0.0000 0.5000 0.5000
I ×24 at 0.7516 0.0000 0.5000
Volume 457.0 Å³ per formula unit, formation energy -16.12 eV per formula unit

Li3FeCPO7
Space group P2_1/c (No. 14), 52 atoms in the conventional cell
Cell: a = 9.490 Å, b = 6.295 Å, c = 9.392 Å, β = 115.97 °
Li ×4 at 0.3886 0.2637 0.8010
Li ×4 at 0.2141 0.0093 0.9803
Li ×4 at 0.1287 0.7497 0.1755
Fe ×4 at 0.2475 0.5172 0.9998
P ×4 at 0.0940 0.2412 0.1871
C ×4 at 0.4493 0.7584 0.8709
O ×4 at 0.4315 0.7023 0.2317
O ×4 at 0.4107 0.2780 0.0170
O ×4 at 0.3326 0.7569 0.9056
O ×4 at 0.1925 0.0525 0.1806
O ×4 at 0.1854 0.4383 0.1765
O ×4 at 0.0744 0.7594 0.9424
O ×4 at 0.0907 0.2605 0.8500
Volume 126.1 Å³ per formula unit, formation energy -28.72 eV per formula unit

---

## Crystal structures (±3 kJ/mol per atom)

### MgTi2O4
Space group Cm (No. 8), 84 atoms in the conventional cell
Cell: a = 10.567 Å, b = 5.864 Å, c = 14.642 Å, β = 90.14 °
Mg ×2 at 0.6675 0.5000 0.9611
Mg ×2 at 0.3355 0.5000 0.6682
Mg ×2 at 0.6761 0.0000 0.8356
Mg ×2 at 0.6597 0.5000 0.3308
Mg ×2 at 0.4955 0.5000 0.4992
Mg ×2 at 0.3223 0.0000 0.1667
Ti ×4 at 0.4249 0.7723 0.8353
Ti ×2 at 0.5046 0.0000 0.6198
Ti ×2 at 0.5061 0.0000 0.0093
Ti ×4 at 0.7482 0.7298 0.5012
Ti ×2 at 0.3287 0.5000 0.2896
Ti ×4 at 0.5768 0.2304 0.1593
Ti ×2 at 0.6659 0.5000 0.7178
Ti ×2 at 0.5013 0.0000 0.3752
Ti ×2 at 0.3402 0.5000 0.0360
O ×4 at 0.5753 0.7661 0.9136
O ×2 at 0.5160 0.0000 0.7516
O ×2 at 0.3440 0.0000 0.9210
O ×4 at 0.4033 0.2555 0.5746
O ×2 at 0.4929 0.5000 0.7517
O ×2 at 0.3307 0.5000 0.4160
O ×4 at 0.2692 0.2551 0.7574
O ×2 at 0.3402 0.5000 0.9103
O ×2 at 0.6786 0.0000 0.5821
O ×4 at 0.7399 0.2503 0.2482
O ×2 at 0.3255 0.0000 0.4115
O ×4 at 0.5938 0.2615 0.4230
O ×2 at 0.6579 0.5000 0.0951
O ×2 at 0.6569 0.5000 0.5832
O ×2 at 0.4945 0.5000 0.2497
O ×2 at 0.6779 0.0000 0.0788
O ×4 at 0.4140 0.7601 0.0855
O ×2 at 0.4907 0.0000 0.2435
Volume 75.6 Å³ per formula unit, formation energy −2061 kJ/mol

### Li2MnAl2O6
Space group Cmce (No. 64), 44 atoms in the conventional cell
Cell: a = 8.363 Å, b = 4.883 Å, c = 9.924 Å
Li ×8 at 0.2500 0.8963 0.2500
Mn ×4 at 0.5000 0.0000 0.0000
Al ×8 at 0.6635 0.0000 0.5000
O ×16 at 0.6715 0.8381 0.8978
O ×8 at 0.5000 0.8300 0.5963
Volume 101.3 Å³ per formula unit, formation energy −2856 kJ/mol

### SrBeLa2O5
Space group Pna2_1 (No. 33), 36 atoms in the conventional cell
Cell: a = 9.663 Å, b = 6.629 Å, c = 7.352 Å
Sr ×4 at 0.1746 0.0816 0.9806
La ×4 at 0.0249 0.5967 0.7464
La ×4 at 0.6709 0.4256 0.5280
Be ×4 at 0.8985 0.1915 0.7491
O ×4 at 0.4878 0.5192 0.7506
O ×4 at 0.5680 0.8102 0.0607
O ×4 at 0.0685 0.6968 0.4395
O ×4 at 0.7746 0.6658 0.7461
O ×4 at 0.7277 0.1374 0.7491
Volume 117.7 Å³ per formula unit, formation energy −3030 kJ/mol